# Mg3E (Fm-3m), E = La, Pr, Nd, Pm, Sm, Eu, Dy, Ho, Er, Tm and Yb (computed, ±0.05 eV per atom)

compound  a (Å)  volume per formula unit (Å³)  energy of formation (eV per formula unit)
Mg3La     7.468  104.1                         -0.64
Mg3Pr     7.364  99.8                          -0.57
Mg3Nd     7.350  99.3                          -0.53
Mg3Pm     7.334  98.6                          -0.50
Mg3Sm     7.320  98.1                          -0.45
Mg3Eu     7.528  106.7                         -0.28
Mg3Dy     7.269  96.0                          -0.33
Mg3Ho     7.256  95.5                          -0.32
Mg3Er     7.251  95.3                          -0.27
Mg3Tm     7.247  95.1                          -0.22
Mg3Yb     7.412  101.8                         -0.17

---

# Crystal structures (±5 kJ/mol per atom)

MgY2S4
Space group P-1 (No. 2), 28 atoms in the conventional cell
Cell: a = 7.286 Å, b = 8.697 Å, c = 11.569 Å, α = 100.13 °, β = 96.59 °, γ = 91.61 °
Y ×2 at 0.8614 0.2931 0.6537
Y ×2 at 0.7495 0.1253 0.9965
Y ×2 at 0.6300 0.4473 0.3351
Y ×2 at 0.6398 0.9755 0.3539
Mg ×2 at 0.8643 0.7934 0.6886
Mg ×2 at 0.7566 0.5996 0.9902
S ×2 at 0.8960 0.3525 0.8823
S ×2 at 0.8865 0.8364 0.8970
S ×2 at 0.8463 0.2341 0.4003
S ×2 at 0.7919 0.7164 0.3614
S ×2 at 0.7072 0.0058 0.6055
S ×2 at 0.7010 0.5433 0.6001
S ×2 at 0.5937 0.9380 0.1288
S ×2 at 0.5931 0.3975 0.1059
Volume 179.0 Å³ per formula unit, formation energy -1356 kJ/mol

MgY4S7
Space group Cm (No. 8), 24 atoms in the conventional cell
Cell: a = 12.508 Å, b = 3.780 Å, c = 11.375 Å, β = 105.23 °
Y ×2 at 0.3080 0.0000 0.2055
Y ×2 at 0.1933 0.5000 0.8010
Y ×2 at 0.0008 0.0000 0.0059
Y ×2 at 0.3863 0.5000 0.5679
Mg ×2 at 0.1145 0.0000 0.4219
S ×2 at 0.2563 0.0000 0.6400
S ×2 at 0.2319 0.5000 0.3526
S ×2 at 0.1620 0.5000 0.0507
S ×2 at 0.3402 0.0000 0.9485
S ×2 at 0.4650 0.5000 0.2243
S ×2 at 0.0375 0.0000 0.7851
S ×2 at 0.0043 0.5000 0.4965
Volume 259.4 Å³ per formula unit, formation energy -2665 kJ/mol

Mg3Sb
Space group P6_3/mmc (No. 194), 8 atoms in the conventional cell
Cell: a = 6.223 Å, c = 5.349 Å
Mg ×6 at 0.1649 0.8351 0.7500
Sb ×2 at 0.6667 0.3333 0.7500
Volume 89.7 Å³ per formula unit, formation energy -66 kJ/mol
Same arrangement of atoms: Ti3Ga, Ru3In, Sc3In, Mg3Cd

Mg7Sb
Space group P-6m2 (No. 187), 8 atoms in the conventional cell
Cell: a = 6.311 Å, c = 5.225 Å
Mg ×3 at 0.5010 0.0020 0.5000
Mg ×3 at 0.1695 0.8305 0.0000
Mg ×1 at 0.6667 0.3333 0.0000
Sb ×1 at 0.0000 0.0000 0.5000
Volume 180.2 Å³ per formula unit, formation energy -61 kJ/mol
Same arrangement of atoms: Mg7Cd, LiMg7, CaMg7

---

# Crystal structures (±0.05 eV/atom)

### MgWOs2
Space group Fm-3m (No. 225), 16 atoms in the conventional cell
Cell: a = 6.165 Å
Mg ×4 at 0.0000 0.0000 0.5000; neighbours 8 Os at 2.67 Å, 6 W at 3.08 Å
Os ×8 at 0.2500 0.7500 0.2500; neighbours 4 W at 2.67 Å, 4 Mg at 2.67 Å, 6 Os at 3.08 Å
W ×4 at 0.0000 0.0000 0.0000; neighbours 8 Os at 2.67 Å, 6 Mg at 3.08 Å
Volume 58.6 Å³ per formula unit, formation energy 0.033 eV/atom
Same arrangement of atoms: Y2RhPd, Ti2NiIn, LiRh2In, RuCoGa2

### Mg2P
Space group Pn-3m (No. 224), 6 atoms in the conventional cell, origin choice 2
Cell: a = 5.597 Å
Mg ×4 at 0.0000 0.5000 0.5000; neighbours 2 P at 2.42 Å
P ×2 at 0.7500 0.7500 0.7500; neighbours 4 Mg at 2.42 Å
Volume 87.6 Å³ per formula unit, formation energy -0.008 eV/atom
Same arrangement of atoms: Cu2O, Pt2O, Pd2O, Au2S

### Mg149P
Space group P1 (No. 1), 150 atoms in the conventional cell
Cell: a = 15.545 Å, b = 15.848 Å, c = 15.895 Å, α = 119.89 °, β = 90.13 °, γ = 90.02 °
Mg: neighbours 0 to 1 P at 2.67–3.05 Å, 11 to 12 Mg at 3.04–3.32 Å
P: neighbours 6 Mg at 2.67–3.05 Å
Volume 3394.9 Å³ per formula unit, formation energy -0.001 eV/atom

---

### NaMg6V
Space group P4/mmm (No. 123), 8 atoms in the conventional cell
Cell: a = 6.441 Å, c = 4.276 Å
Na ×1 at 0.0000 0.0000 0.5000; neighbours 12 Mg at 3.22–3.24 Å
Mg ×2 at 0.0000 0.5000 0.5000; neighbours 8 Mg at 3.13 Å, 2 V at 3.22 Å, 2 Na at 3.22 Å
Mg ×4 at 0.2678 0.7322 0.0000; neighbours 8 Mg at 2.99–3.45 Å, 2 V at 3.01 Å, 2 Na at 3.24 Å
V ×1 at 0.5000 0.5000 0.5000; neighbours 12 Mg at 3.01–3.22 Å
Volume 177.4 Å³ per formula unit, formation energy 0.195 eV/atom
Same arrangement of atoms: CaMg6Ti, LiMg6Fe, LiMg6Ti, NaMg6Hf

---

### NaMg6W
Space group P-6m2 (No. 187), 8 atoms in the conventional cell
Cell: a = 6.195 Å, c = 4.985 Å
Na ×1 at 0.3333 0.6667 0.0000; neighbours 12 Mg at 3.08–3.10 Å
Mg ×3 at 0.3086 0.1543 0.0000; neighbours 8 Mg at 2.87–3.33 Å, 2 W at 2.99 Å, 2 Na at 3.10 Å
Mg ×3 at 0.9947 0.4973 0.5000; neighbours 8 Mg at 3.05–3.15 Å, 2 Na at 3.08 Å, 2 W at 3.10 Å
W ×1 at 0.0000 0.0000 0.5000; neighbours 12 Mg at 2.99–3.10 Å
Volume 165.6 Å³ per formula unit, formation energy 0.329 eV/atom
Same arrangement of atoms: CaMg6Zr, CaMg6Hf

---

### NaMg14W
Space group P-6m2 (No. 187), 16 atoms in the conventional cell
Cell: a = 6.319 Å, c = 10.118 Å
Na ×1 at 0.0000 0.0000 0.0000; neighbours 12 Mg at 3.16–3.22 Å
Mg ×3 at 0.0062 0.5031 0.0000; neighbours 10 Mg at 3.08–3.25 Å, 2 Na at 3.16 Å
Mg ×3 at 0.9964 0.4982 0.5000; neighbours 10 Mg at 3.02–3.19 Å, 2 W at 3.16 Å
Mg ×6 at 0.1615 0.8385 0.2655; neighbours 1 W at 2.96 Å, 10 Mg at 3.02–3.26 Å, 1 Na at 3.22 Å
Mg ×2 at 0.6667 0.3333 0.2433; neighbours 12 Mg at 3.08–3.17 Å
W ×1 at 0.0000 0.0000 0.5000; neighbours 12 Mg at 2.96–3.16 Å
Volume 349.9 Å³ per formula unit, formation energy 0.185 eV/atom
Same arrangement of atoms: SrMg14Mn, Mg14BiSb, Mg14CrMn, CaMg14Co

---

### NaMg6Y
Space group P4/mmm (No. 123), 8 atoms in the conventional cell
Cell: a = 6.721 Å, c = 4.467 Å
Na ×1 at 0.0000 0.0000 0.5000; neighbours 12 Mg at 3.28–3.36 Å
Y ×1 at 0.5000 0.5000 0.5000; neighbours 12 Mg at 3.24–3.36 Å, 2 Y at 4.47 Å
Mg ×2 at 0.0000 0.5000 0.5000; neighbours 8 Mg at 3.26 Å, 2 Y at 3.36 Å, 2 Na at 3.36 Å
Mg ×4 at 0.7468 0.7468 0.0000; neighbours 2 Y at 3.24 Å, 8 Mg at 3.26–3.40 Å, 2 Na at 3.28 Å
Volume 201.8 Å³ per formula unit, formation energy 0.013 eV/atom
Same arrangement of atoms: LiMg6Zr, CaMg6W, LiMg6Hf, CaMg6Y

---

### NaMg14Zn
Space group Amm2 (No. 38), 32 atoms in the conventional cell
Cell: a = 10.285 Å, b = 6.367 Å, c = 11.009 Å
Na ×2 at 0.5000 0.0000 0.6679; neighbours 10 Mg at 3.16–3.20 Å, 2 Zn at 3.18 Å
Mg ×2 at 0.0000 0.5000 0.6674; neighbours 12 Mg at 3.16–3.22 Å
Mg ×2 at 0.0000 0.0000 0.6656; neighbours 12 Mg at 3.13–3.20 Å
Mg ×4 at 0.5000 0.2447 0.9173; neighbours 8 Mg at 3.11–3.25 Å, 2 Zn at 3.11–3.25 Å, 2 Na at 3.16–3.20 Å
Mg ×4 at 0.0000 0.2526 0.9170; neighbours 12 Mg at 3.12–3.24 Å
Mg ×8 at 0.2521 0.2457 0.0840; neighbours 1 Zn at 3.11 Å, 10 Mg at 3.13–3.24 Å, 1 Na at 3.16 Å
Mg ×4 at 0.2596 0.5000 0.8311; neighbours 1 Zn at 3.10 Å, 11 Mg at 3.11–3.24 Å
Mg ×4 at 0.2446 0.0000 0.8347; neighbours 11 Mg at 3.12–3.20 Å, 1 Na at 3.20 Å
Zn ×2 at 0.5000 0.5000 0.6619; neighbours 10 Mg at 3.10–3.25 Å, 2 Na at 3.18 Å
Volume 360.4 Å³ per formula unit, formation energy 0.028 eV/atom

---

### NaMg6Zr
Space group P-6m2 (No. 187), 8 atoms in the conventional cell
Cell: a = 6.482 Å, c = 5.100 Å
Na ×1 at 0.6667 0.3333 0.0000; neighbours 12 Mg at 3.19–3.24 Å
Mg ×3 at 0.4958 0.5042 0.5000; neighbours 8 Mg at 3.16–3.32 Å, 2 Na at 3.19 Å, 2 Zr at 3.24 Å
Mg ×3 at 0.1619 0.8381 0.0000; neighbours 2 Zr at 3.13 Å, 8 Mg at 3.15–3.33 Å, 2 Na at 3.24 Å
Zr ×1 at 0.0000 0.0000 0.5000; neighbours 12 Mg at 3.13–3.24 Å
Volume 185.6 Å³ per formula unit, formation energy 0.077 eV/atom
Same arrangement of atoms: Mg6CrFe, CaMg6Ti, LiMg6Ti, NaMg6V

---

### NaMg14Zr
Space group P4/mmm (No. 123), 16 atoms in the conventional cell
Cell: a = 6.465 Å, c = 8.845 Å
Na ×1 at 0.5000 0.5000 0.0000; neighbours 12 Mg at 3.23–3.25 Å
Mg ×1 at 0.0000 0.0000 0.5000; neighbours 12 Mg at 3.11–3.23 Å
Mg ×1 at 0.5000 0.5000 0.5000; neighbours 12 Mg at 3.23 Å
Mg ×2 at 0.5000 0.0000 0.0000; neighbours 8 Mg at 3.19 Å, 2 Na at 3.23 Å, 2 Zr at 3.23 Å
Mg ×2 at 0.5000 0.0000 0.5000; neighbours 12 Mg at 3.17–3.23 Å
Mg ×8 at 0.2412 0.7588 0.2517; neighbours 10 Mg at 3.11–3.35 Å, 1 Zr at 3.13 Å, 1 Na at 3.25 Å
Zr ×1 at 0.0000 0.0000 0.0000; neighbours 12 Mg at 3.13–3.23 Å
Volume 369.7 Å³ per formula unit, formation energy 0.041 eV/atom
Same arrangement of atoms: LiMg14W, KMg14Nb, KMg14W

---

### MgNb2
Space group Fmmm (No. 69), 12 atoms in the conventional cell
Cell: a = 3.419 Å, b = 4.537 Å, c = 14.452 Å
Mg ×4 at 0.0000 0.5000 0.5000; neighbours 6 Mg at 2.84–3.42 Å, 8 Nb at 3.02–3.37 Å
Nb ×8 at 0.0000 0.5000 0.8275; neighbours 10 Nb at 2.82–3.42 Å, 4 Mg at 3.02–3.37 Å
Volume 56.0 Å³ per formula unit, formation energy 0.162 eV/atom

---

# MgR2 (Cmcm), R = La, Ce, Pr, Nd, Pm, Sm, Eu, Gd, Dy, Ho, Er and Yb

| compound | a (Å) | b (Å) | c (Å) | formation energy (eV/atom) |
| --- | --- | --- | --- | --- |
| MgLa2 | 3.919 | 17.812 | 5.716 | -0.083 |
| MgCe2 | 3.761 | 17.487 | 5.636 | -0.050 |
| MgPr2 | 3.778 | 17.403 | 5.589 | -0.070 |
| MgNd2 | 3.766 | 17.266 | 5.553 | -0.070 |
| MgPm2 | 3.749 | 17.190 | 5.523 | -0.070 |
| MgSm2 | 3.731 | 17.153 | 5.516 | -0.064 |
| MgEu2 | 4.156 | 18.299 | 5.992 | -0.037 |
| MgGd2 | 3.707 | 17.118 | 5.509 | -0.063 |
| MgDy2 | 3.651 | 16.916 | 5.436 | -0.065 |
| MgHo2 | 3.638 | 16.860 | 5.417 | -0.066 |
| MgEr2 | 3.624 | 16.828 | 5.405 | -0.062 |
| MgYb2 | 3.832 | 17.925 | 5.794 | -0.018 |

---

# MgX (Fm-3m), X = O, Se and Te (±0.7 kcal/mol per atom)

MgO: a 4.185 Å; formation energy -144 kcal/mol. MgSe: a 5.432 Å; formation energy -70 kcal/mol. MgTe: a 5.892 Å; formation energy -48 kcal/mol.